# Relaxed crystal structures (computed, machine-learned potential, ±3 kJ/mol per atom)

K2NdP2S7
Space group P2_1/c (No. 14), 48 atoms in the conventional cell
Cell: a = 8.971 Å, b = 6.773 Å, c = 20.660 Å, β = 108.06 °
K ×4 at 0.2498 0.9888 0.9901; neighbours 10 S at 3.19–3.83 Å
K ×4 at 0.8415 0.5313 0.1913; neighbours 9 S at 3.18–3.89 Å
Nd ×4 at 0.6607 0.9708 0.3501; neighbours 8 S at 2.86–3.10 Å
P ×4 at 0.0393 0.4892 0.9551; neighbours 3 S at 2.00–2.03 Å, 1 P at 2.19 Å
P ×4 at 0.4279 0.9846 0.8308; neighbours 4 S at 2.02–2.05 Å
S ×4 at 0.7278 0.5352 0.0064; neighbours 1 P at 2.00 Å, 1 Nd at 3.10 Å, 3 K at 3.23–3.63 Å
S ×4 at 0.0732 0.7530 0.5980; neighbours 1 P at 2.02 Å, 1 Nd at 2.96 Å, 3 K at 3.41–3.56 Å
S ×4 at 0.9580 0.7367 0.9001; neighbours 1 P at 2.03 Å, 1 Nd at 2.91 Å, 3 K at 3.19–3.83 Å
S ×4 at 0.5189 0.7737 0.1085; neighbours 1 P at 2.03 Å, 1 Nd at 2.90 Å, 3 K at 3.21–3.70 Å
S ×4 at 0.4327 0.7483 0.3928; neighbours 1 P at 2.02 Å, 1 Nd at 2.89 Å, 3 K at 3.18–3.57 Å
S ×4 at 0.7877 0.5133 0.7394; neighbours 1 P at 2.04 Å, 1 Nd at 2.86 Å, 3 K at 3.20–3.89 Å
S ×4 at 0.5849 0.5763 0.2793; neighbours 1 P at 2.05 Å, 2 Nd at 2.98–3.02 Å, 1 K at 3.36 Å
Volume 298.4 Å³ per formula unit, formation energy -1412 kJ/mol

KNdS2
Space group R-3m (No. 166), 12 atoms in the conventional cell
Cell: a = 4.142 Å, c = 21.759 Å
K ×3 at 0.6667 0.3333 0.8333; neighbours 6 S at 3.19 Å
Nd ×3 at 0.0000 0.0000 0.0000; neighbours 6 S at 2.83 Å
S ×6 at 0.0000 0.0000 0.7362; neighbours 3 Nd at 2.83 Å, 3 K at 3.19 Å
Volume 107.8 Å³ per formula unit, formation energy -826 kJ/mol

KNdTe4
Space group P4/nbm (No. 125), 12 atoms in the conventional cell, origin choice 2
Cell: a = 6.869 Å, c = 8.626 Å
K ×2 at 0.7500 0.7500 0.0000; neighbours 8 Te at 3.60 Å, 2 Nd at 4.31 Å, 4 K at 4.86 Å
Nd ×2 at 0.7500 0.7500 0.5000; neighbours 8 Te at 3.23 Å, 2 K at 4.31 Å, 4 Nd at 4.86 Å
Te ×8 at 0.6072 0.1072 0.2837; neighbours 1 Te at 2.77 Å, 2 Nd at 3.23 Å, 2 K at 3.60 Å
Volume 203.5 Å³ per formula unit, formation energy -652 kJ/mol